Crystal structures (computed, ±0.7 kcal/mol per atom)

CeSe2
Space group I4/mmm (No. 139), 6 atoms in the conventional cell
Cell: a = 5.321 Å, c = 5.932 Å
Ce ×2; neighbours 8 Se at 3.05 Å
Se ×4; neighbours 4 Ce at 3.05 Å
Volume 84.0 Å³ per formula unit, formation energy -122 kcal/mol

CeSe2
Space group P1 (No. 1), 42 atoms in the conventional cell
Cell: a = 8.459 Å, b = 12.133 Å, c = 13.797 Å, α = 72.01 °, β = 72.43 °, γ = 89.99 °
Ce ×1; neighbours 7 Se at 2.90–3.20 Å
Ce ×1; neighbours 7 Se at 2.83–3.14 Å
Ce ×1; neighbours 7 Se at 2.80–3.67 Å
Ce ×1; neighbours 8 Se at 2.87–3.40 Å
Ce ×1; neighbours 8 Se at 2.90–3.62 Å
Ce ×1; neighbours 8 Se at 3.00–3.29 Å
Ce ×1; neighbours 8 Se at 2.95–3.31 Å
Ce ×1; neighbours 7 Se at 2.86–3.24 Å
Ce ×1; neighbours 8 Se at 2.87–3.35 Å
Ce ×1; neighbours 7 Se at 2.81–3.94 Å
Ce ×1; neighbours 8 Se at 2.89–3.74 Å
Ce ×1; neighbours 9 Se at 2.88–3.83 Å
Ce ×1; neighbours 7 Se at 2.82–3.15 Å
Ce ×1; neighbours 6 Se at 2.80–3.10 Å
Se ×1; neighbours 5 Ce at 3.02–3.26 Å
Se ×1; neighbours 1 Se at 2.42 Å, 4 Ce at 3.00–3.62 Å
Se ×1; neighbours 1 Se at 2.40 Å, 4 Ce at 3.05–3.29 Å
Se ×1; neighbours 1 Se at 2.40 Å, 3 Ce at 2.96–3.06 Å
Se ×1; neighbours 5 Ce at 3.05–3.29 Å
Se ×1; neighbours 1 Se at 2.40 Å, 2 Ce at 2.99–3.01 Å
Se ×1; neighbours 4 Ce at 2.82–3.03 Å
Se ×1; neighbours 1 Se at 2.40 Å, 2 Ce at 2.97–3.00 Å
Se ×1; neighbours 1 Se at 2.45 Å, 4 Ce at 2.91–3.13 Å
Se ×1; neighbours 4 Ce at 2.90–3.09 Å
Se ×1; neighbours 1 Se at 2.40 Å, 2 Ce at 2.87–3.06 Å
Se ×1; neighbours 1 Se at 2.37 Å, 2 Ce at 2.96–3.10 Å
Se ×1; neighbours 1 Se at 2.40 Å, 2 Ce at 2.98 Å
Se ×1; neighbours 4 Ce at 3.00–3.16 Å
Se ×1; neighbours 3 Ce at 2.82–3.00 Å
Se ×1; neighbours 3 Ce at 2.80–3.00 Å
Se ×1; neighbours 5 Ce at 2.98–3.25 Å
Se ×1; neighbours 1 Se at 2.45 Å, 3 Ce at 3.00–3.29 Å
Se ×1; neighbours 4 Ce at 2.83–2.92 Å
Se ×1; neighbours 4 Ce at 2.80–2.89 Å
Se ×1; neighbours 1 Se at 2.42 Å, 5 Ce at 3.02–3.94 Å
Se ×1; neighbours 5 Ce at 2.97–3.20 Å
Se ×1; neighbours 1 Se at 2.37 Å, 4 Ce at 3.01–3.74 Å
Se ×1; neighbours 1 Se at 2.40 Å, 5 Ce at 3.08–3.67 Å
Se ×1; neighbours 4 Ce at 2.88–2.95 Å
Se ×1; neighbours 5 Ce at 2.98–3.27 Å
Se ×1; neighbours 1 Se at 2.40 Å, 3 Ce at 3.08–3.40 Å
Se ×1; neighbours 5 Ce at 2.94–3.83 Å
Volume 91.2 Å³ per formula unit, formation energy -120 kcal/mol

CeSe2
Space group P1 (No. 1), 96 atoms in the conventional cell
Cell: a = 11.370 Å, b = 12.464 Å, c = 23.121 Å, α = 104.05 °, β = 103.13 °, γ = 94.16 °
Ce: neighbours 5 to 9 Se at 2.80–4.02 Å
Se: neighbours 2 to 6 Ce at 2.80–4.02 Å, 0 to 2 Se at 2.37–2.85 Å
Volume 95.8 Å³ per formula unit, formation energy -116 kcal/mol

CeSe2
Space group P-1 (No. 2), 36 atoms in the conventional cell
Cell: a = 7.313 Å, b = 11.134 Å, c = 13.703 Å, α = 71.94 °, β = 87.37 °, γ = 86.34 °
Ce ×2; neighbours 6 Se at 2.85–3.08 Å
Ce ×2; neighbours 7 Se at 2.83–3.22 Å
Ce ×2; neighbours 7 Se at 2.90–3.15 Å
Ce ×2; neighbours 7 Se at 2.92–3.06 Å
Ce ×2; neighbours 7 Se at 2.85–3.55 Å
Ce ×2; neighbours 7 Se at 2.87–3.10 Å
Se ×2; neighbours 1 Se at 2.37 Å, 3 Ce at 2.95–3.15 Å
Se ×2; neighbours 4 Ce at 2.92–3.12 Å
Se ×2; neighbours 1 Se at 2.43 Å, 4 Ce at 3.10–3.22 Å
Se ×2; neighbours 1 Se at 2.44 Å, 4 Ce at 3.04–3.55 Å
Se ×2; neighbours 4 Ce at 2.92–3.11 Å
Se ×2; neighbours 3 Ce at 2.83–2.90 Å
Se ×2; neighbours 4 Ce at 2.90–3.00 Å
Se ×2; neighbours 3 Ce at 2.85–2.96 Å
Se ×2; neighbours 4 Ce at 2.93–3.01 Å
Se ×2; neighbours 1 Se at 2.38 Å, 2 Ce at 2.97–2.99 Å
Se ×2; neighbours 4 Ce at 2.87–3.02 Å
Se ×2; neighbours 1 Se at 2.40 Å, 2 Ce at 3.03 Å
Volume 88.2 Å³ per formula unit, formation energy -119 kcal/mol

CeSe2
Space group P2_1 (No. 4), 48 atoms in the conventional cell
Cell: a = 8.248 Å, b = 10.051 Å, c = 16.505 Å, β = 92.25 °
Ce ×2; neighbours 7 Se at 2.88–3.34 Å
Ce ×2; neighbours 6 Se at 2.89–3.06 Å
Ce ×2; neighbours 8 Se at 2.87–3.95 Å
Ce ×2; neighbours 6 Se at 2.91–3.11 Å
Ce ×2; neighbours 8 Se at 2.92–3.48 Å
Ce ×2; neighbours 8 Se at 2.93–3.21 Å
Ce ×2; neighbours 8 Se at 2.90–3.22 Å
Ce ×2; neighbours 8 Se at 2.89–3.18 Å
Se ×2; neighbours 4 Ce at 2.95–3.11 Å
Se ×2; neighbours 4 Ce at 2.90–3.06 Å
Se ×2; neighbours 1 Se at 2.46 Å, 2 Ce at 2.90–3.02 Å
Se ×2; neighbours 1 Se at 2.45 Å, 2 Ce at 2.89–3.02 Å
Se ×2; neighbours 1 Se at 2.43 Å, 5 Ce at 3.03–3.48 Å
Se ×2; neighbours 1 Se at 2.42 Å, 4 Ce at 3.03–3.22 Å
Se ×2; neighbours 5 Ce at 2.99–3.27 Å
Se ×2; neighbours 4 Ce at 2.91–3.01 Å
Se ×2; neighbours 1 Se at 2.45 Å, 3 Ce at 3.02–3.15 Å
Se ×2; neighbours 1 Se at 2.46 Å, 3 Ce at 3.02–3.18 Å
Se ×2; neighbours 1 Se at 2.43 Å, 4 Ce at 2.92–3.95 Å
Se ×2; neighbours 1 Se at 2.42 Å, 3 Ce at 2.94–3.17 Å
Se ×2; neighbours 4 Ce at 2.92–3.10 Å
Se ×2; neighbours 4 Ce at 2.87–2.99 Å
Se ×2; neighbours 4 Ce at 2.89–3.22 Å
Se ×2; neighbours 4 Ce at 2.88–3.01 Å
Volume 85.5 Å³ per formula unit, formation energy -120 kcal/mol

CeSe2
Space group P-1 (No. 2), 12 atoms in the conventional cell
Cell: a = 6.840 Å, b = 7.071 Å, c = 7.857 Å, α = 74.13 °, β = 74.22 °, γ = 76.17 °
Ce ×2; neighbours 7 Se at 2.84–3.06 Å
Ce ×1; neighbours 6 Se at 2.78–2.85 Å
Ce ×1; neighbours 6 Se at 2.78–2.82 Å
Se ×2; neighbours 4 Ce at 2.82–3.06 Å
Se ×2; neighbours 3 Ce at 2.78–2.94 Å
Se ×2; neighbours 3 Ce at 2.78–2.91 Å
Se ×2; neighbours 3 Ce at 2.82–2.89 Å
Volume 86.5 Å³ per formula unit, formation energy -111 kcal/mol

* * *

CeSe2
Space group Pnnm (No. 58), 6 atoms in the conventional cell
Cell: a = 6.342 Å, b = 6.612 Å, c = 4.247 Å
Ce ×2 at 0.0000 0.5000 0.0000; neighbours 6 Se at 2.81–2.87 Å
Se ×4 at 0.2459 0.1362 0.0000; neighbours 3 Ce at 2.81–2.87 Å
Volume 89.1 Å³ per formula unit, formation energy -109 kcal/mol

---

CeSe2
Space group P1 (No. 1), 96 atoms in the conventional cell
Cell: a = 8.613 Å, b = 12.081 Å, c = 27.305 Å, α = 89.97 °, β = 89.80 °, γ = 88.14 °
Ce: neighbours 6 to 10 Se at 2.79–4.04 Å
Se: neighbours 0 to 2 Se at 2.34–2.78 Å, 2 to 6 Ce at 2.79–4.04 Å
Volume 88.7 Å³ per formula unit, formation energy -120 kcal/mol